Relaxed crystal structures (calculated, from a machine-learned potential, ±1.2 kcal/mol per atom)

MoFe2
Space group P6_3/mmc (No. 194), 12 atoms in the conventional cell
Cell: a = 4.703 Å, c = 7.725 Å
Fe ×6; neighbours 6 Fe at 2.31–2.40 Å, 6 Mo at 2.75–2.77 Å
Fe ×2; neighbours 6 Fe at 2.38 Å, 6 Mo at 2.76 Å
Mo ×4; neighbours 12 Fe at 2.75–2.77 Å, 4 Mo at 2.87–2.89 Å
Volume 37.0 Å³ per formula unit, formation energy 5 kcal/mol
Same arrangement of atoms: CaCd2, TaMn2, ScRu2, DyOs2

Mo4Fe25
Space group I-43m (No. 217), 58 atoms in the conventional cell
Cell: a = 8.885 Å
Fe ×2; neighbours 12 Fe at 2.77 Å, 4 Mo at 2.83 Å
Fe ×24; neighbours 12 Fe at 2.36–3.45 Å, 2 Mo at 2.51–3.01 Å
Fe ×24; neighbours 9 Fe at 2.34–2.77 Å, 3 Mo at 2.73–2.82 Å
Mo ×8; neighbours 16 Fe at 2.51–3.01 Å
Volume 350.7 Å³ per formula unit, formation energy 67 kcal/mol

MoFe4
Space group I4/mmm (No. 139), 10 atoms in the conventional cell
Cell: a = 2.907 Å, c = 14.584 Å
Fe ×4; neighbours 10 Fe at 2.48–3.11 Å, 4 Mo at 2.58 Å
Fe ×4; neighbours 13 Fe at 2.48–2.91 Å, 1 Mo at 2.94 Å
Mo ×2; neighbours 10 Fe at 2.58–2.94 Å, 4 Mo at 2.91 Å
Volume 61.6 Å³ per formula unit, formation energy 6 kcal/mol
Same arrangement of atoms: TiFe4